Relaxed crystal structures (computed, ±0.05 eV/atom)

Ba2MnGe2O7
Space group P-42_1m (No. 113), 24 atoms in the conventional cell
Cell: a = 8.476 Å, c = 5.505 Å
Ba ×4 at 0.3346 0.1654 0.5075
Mn ×2 at 0.5000 0.5000 0.0000
Ge ×4 at 0.1389 0.3611 0.9540
O ×2 at 0.5000 0.0000 0.1642
O ×4 at 0.1382 0.3618 0.2663
O ×8 at 0.3110 0.4218 0.8047
Volume 197.7 Å³ per formula unit, formation energy -2.578 eV/atom

CaCu3Mo4O12
Space group Im-3 (No. 204), 40 atoms in the conventional cell
Cell: a = 7.500 Å
Ca ×2 at 0.5000 0.5000 0.5000
Cu ×6 at 0.0000 0.5000 0.0000
Mo ×8 at 0.7500 0.2500 0.7500
O ×24 at 0.8156 0.0000 0.2972
Volume 210.9 Å³ per formula unit, formation energy -1.801 eV/atom

PrPdSn
Space group Pnma (No. 62), 12 atoms in the conventional cell
Cell: a = 7.416 Å, b = 4.669 Å, c = 7.886 Å
Pr ×4 at 0.4879 0.7500 0.2014
Sn ×4 at 0.8126 0.7500 0.9125
Pd ×4 at 0.2994 0.2500 0.4158
Volume 68.3 Å³ per formula unit, formation energy -1.052 eV/atom

BaMg6Ce
Space group Amm2 (No. 38), 16 atoms in the conventional cell
Cell: a = 4.876 Å, b = 7.004 Å, c = 13.426 Å
Ba ×2 at 0.5000 0.5000 0.0622
Ce ×2 at 0.5000 0.5000 0.3120
Mg ×2 at 0.5000 0.0000 0.2982
Mg ×2 at 0.5000 0.0000 0.0681
Mg ×4 at 0.0000 0.7732 0.1963
Mg ×4 at 0.0000 0.7717 0.9340
Volume 229.3 Å³ per formula unit, formation energy 0.026 eV/atom

MgC2N6S2O14
Space group P1 (No. 1), 50 atoms in the conventional cell
Cell: a = 8.766 Å, b = 9.778 Å, c = 9.859 Å, α = 90.17 °, β = 110.62 °, γ = 93.54 °
Mg ×1 at 0.3650 0.5135 0.9166
Mg ×1 at 0.1387 0.0556 0.0129
C ×1 at 0.5179 0.7084 0.4684
C ×1 at 0.3564 0.3338 0.4804
C ×1 at 0.0971 0.8966 0.7175
C ×1 at 0.8727 0.1433 0.5844
S ×1 at 0.4537 0.7583 0.8488
S ×1 at 0.4811 0.2402 0.1374
S ×1 at 0.1040 0.7559 0.1485
S ×1 at 0.1155 0.2631 0.7680
N ×1 at 0.4803 0.8355 0.4997
N ×1 at 0.5144 0.3008 0.5123
N ×1 at 0.8841 0.6562 0.7259
N ×1 at 0.8411 0.5164 0.2960
N ×1 at 0.8444 0.5483 0.7311
N ×1 at 0.9033 0.5501 0.4096
N ×1 at 0.4772 0.8628 0.6202
N ×1 at 0.5644 0.2797 0.4123
N ×1 at 0.5428 0.6050 0.4252
N ×1 at 0.2245 0.3571 0.4692
N ×1 at 0.0985 0.8685 0.5969
N ×1 at 0.8073 0.0348 0.5547
O ×1 at 0.5559 0.6660 0.9527
O ×1 at 0.3679 0.1196 0.0961
O ×1 at 0.2489 0.7124 0.0674
O ×1 at 0.0533 0.2076 0.8772
O ×1 at 0.5276 0.7515 0.7178
O ×1 at 0.4437 0.3016 0.2770
O ×1 at 0.1704 0.7081 0.2913
O ×1 at 0.9462 0.2641 0.6214
O ×1 at 0.0920 0.9235 0.8327
O ×1 at 0.0124 0.1472 0.1521
O ×1 at 0.2510 0.5791 0.0576
O ×1 at 0.4905 0.4164 0.7827
O ×1 at 0.2914 0.6859 0.7872
O ×1 at 0.4246 0.3489 0.0362
O ×1 at 0.1305 0.9033 0.1355
O ×1 at 0.2230 0.1789 0.7332
O ×1 at 0.9550 0.6954 0.0501
O ×1 at 0.1583 0.4079 0.7868
O ×1 at 0.4578 0.8973 0.8904
O ×1 at 0.6479 0.2152 0.1798
O ×1 at 0.7739 0.9007 0.2169
O ×1 at 0.7142 0.0899 0.8624
O ×1 at 0.7121 0.4136 0.9710
O ×1 at 0.9953 0.2741 0.1741
O ×1 at 0.6385 0.3825 0.8402
O ×1 at 0.0833 0.3611 0.1390
O ×1 at 0.6495 0.8691 0.2386
O ×1 at 0.8005 0.9952 0.8967
Volume 394.6 Å³ per formula unit, formation energy -0.429 eV/atom

ZnAl12S19
Space group P-1 (No. 2), 64 atoms in the conventional cell
Cell: a = 6.937 Å, b = 7.022 Å, c = 28.948 Å, α = 85.33 °, β = 84.90 °, γ = 60.47 °
Al ×2 at 0.6963 0.6883 0.3963
Al ×2 at 0.1881 0.6921 0.3946
Al ×2 at 0.1826 0.1987 0.3955
Al ×2 at 0.3728 0.8392 0.8963
Al ×2 at 0.8594 0.8458 0.8961
Al ×2 at 0.8614 0.3610 0.8954
Al ×2 at 0.3291 0.8283 0.5229
Al ×2 at 0.6592 0.6622 0.0266
Al ×2 at 0.2866 0.7870 0.6769
Al ×2 at 0.6007 0.6615 0.1801
Al ×1 at 0.0000 0.5000 0.5000
Al ×1 at 0.0000 0.0000 0.0000
Al ×2 at 0.0565 0.0868 0.7765
Zn ×2 at 0.4840 0.8659 0.2842
S ×2 at 0.6728 0.6444 0.5513
S ×2 at 0.1471 0.6428 0.5496
S ×2 at 0.1461 0.1735 0.5502
S ×2 at 0.2949 0.8392 0.0518
S ×2 at 0.8283 0.8391 0.0511
S ×2 at 0.8314 0.2993 0.0502
S ×2 at 0.9511 0.9713 0.6464
S ×2 at 0.4748 0.9729 0.6489
S ×2 at 0.4699 0.4466 0.6474
S ×2 at 0.9591 0.4697 0.1435
S ×2 at 0.4549 0.4738 0.1458
S ×2 at 0.4462 0.0066 0.1475
S ×2 at 0.3454 0.8486 0.4443
S ×2 at 0.6832 0.6722 0.9473
S ×2 at 0.9650 0.4653 0.6447
S ×2 at 0.9586 0.9725 0.1437
S ×2 at 0.7024 0.2355 0.7593
S ×2 at 0.1923 0.3176 0.7590
S ×2 at 0.2976 0.7594 0.7510
Volume 610.4 Å³ per formula unit, formation energy -1.232 eV/atom